Relaxed crystal structure (calculated, machine-learned potential, ±0.03 eV per atom)

Al2O3
Space group P1 (No. 1), 100 atoms in the conventional cell
Cell: a = 10.119 Å, b = 10.127 Å, c = 10.542 Å, α = 88.71 °, β = 80.10 °, γ = 85.88 °
Al: neighbours 4 to 5 O at 1.69–2.31 Å
O: neighbours 3 to 4 Al at 1.69–2.31 Å
Volume 53.1 Å³ per formula unit, formation energy -16.09 eV per formula unit